## Relaxed crystal structures (computed, ±0.05 eV per atom)

### PmZn2Hg
Space group Fm-3m (No. 225), 16 atoms in the conventional cell
Cell: a = 6.788 Å
Pm ×4 at 0.0000 0.0000 0.0000; neighbours 8 Zn at 2.94 Å, 6 Hg at 3.39 Å, 12 Pm at 4.80 Å
Zn ×8 at 0.7500 0.2500 0.7500; neighbours 4 Hg at 2.94 Å, 4 Pm at 2.94 Å
Hg ×4 at 0.5000 0.0000 0.0000; neighbours 8 Zn at 2.94 Å, 6 Pm at 3.39 Å
Volume 78.2 Å³ per formula unit, formation energy -1.56 eV per formula unit
Same arrangement of atoms: PmAu2Cd, NdZn2Cd, LaAu2Cd

### ErCo2B2
Space group I4/mmm (No. 139), 10 atoms in the conventional cell
Cell: a = 3.536 Å, c = 9.156 Å
Er ×2 at 0.0000 0.0000 0.0000; neighbours 10 B at 2.83–3.26 Å, 8 Co at 2.89 Å, 4 Er at 3.54 Å
Co ×4 at 0.0000 0.5000 0.2500; neighbours 4 B at 2.02 Å, 4 Co at 2.50 Å, 4 Er at 2.89 Å
B ×4 at 0.0000 0.0000 0.3558; neighbours 4 Co at 2.02 Å, 5 Er at 2.83–3.26 Å
Volume 57.2 Å³ per formula unit, formation energy -2.69 eV per formula unit
Same arrangement of atoms: CeFe2P2

### La2HfO5
Space group Cmcm (No. 63), 32 atoms in the conventional cell
Cell: a = 4.192 Å, b = 11.972 Å, c = 11.118 Å
La ×8 at 0.5000 0.1389 0.5718; neighbours 6 O at 2.32–2.62 Å
Hf ×4 at 0.5000 0.1693 0.2500; neighbours 6 O at 2.03–2.18 Å
O ×8 at 0.5000 0.0504 0.1204; neighbours 1 Hf at 2.03 Å, 2 La at 2.33–2.39 Å
O ×8 at 0.5000 0.2807 0.4037; neighbours 1 Hf at 2.17 Å, 3 La at 2.32–2.53 Å
O ×4 at 0.5000 0.2821 0.7500; neighbours 2 Hf at 2.18 Å, 2 La at 2.62 Å
Volume 139.5 Å³ per formula unit, formation energy -29.77 eV per formula unit

### Sc2Co3Al
Space group R-3m (No. 166), 18 atoms in the conventional cell
Cell: a = 5.059 Å, c = 11.770 Å
Sc ×6 at 0.6667 0.3333 0.9578; neighbours 9 Co at 2.86–2.92 Å, 4 Sc at 2.93–3.09 Å, 3 Al at 2.96 Å
Al ×3 at 0.6667 0.3333 0.3333; neighbours 6 Co at 2.45 Å, 6 Sc at 2.96 Å
Co ×9 at 0.8333 0.1667 0.1667; neighbours 2 Al at 2.45 Å, 4 Co at 2.53 Å, 6 Sc at 2.86–2.92 Å
Volume 87.0 Å³ per formula unit, formation energy -2.59 eV per formula unit
Same arrangement of atoms: Zr2VCo3, Tb2Fe3Al, Dy2Co3Al, Mn2Cu3Ga

### Be3Rh
Space group P6_3/mmc (No. 194), 8 atoms in the conventional cell
Cell: a = 4.776 Å, c = 3.755 Å
Be ×6 at 0.1608 0.3216 0.2500; neighbours 6 Be at 2.30 Å, 4 Rh at 2.36–2.39 Å
Rh ×2 at 0.3333 0.6667 0.7500; neighbours 12 Be at 2.36–2.39 Å, 6 Rh at 3.34 Å
Volume 37.1 Å³ per formula unit, formation energy -1.74 eV per formula unit

### CsH2NSO3
Space group Pnma (No. 62), 32 atoms in the conventional cell
Cell: a = 8.507 Å, b = 6.499 Å, c = 8.370 Å
Cs ×4 at 0.8770 0.7500 0.9172; neighbours 9 O at 3.00–3.33 Å, 2 N at 3.32–3.64 Å
H ×8 at 0.5097 0.1235 0.0713; neighbours 1 N at 1.02 Å
S ×4 at 0.6463 0.2500 0.8637; neighbours 3 O at 1.45 Å, 1 N at 1.66 Å
N ×4 at 0.5046 0.2500 0.9998; neighbours 2 H at 1.02 Å, 1 S at 1.66 Å, 2 Cs at 3.32–3.64 Å
O ×4 at 0.7979 0.2500 0.9435; neighbours 1 S at 1.45 Å, 3 Cs at 3.00–3.33 Å
O ×8 at 0.6185 0.4378 0.7732; neighbours 1 S at 1.46 Å, 3 Cs at 3.22–3.30 Å
Volume 115.7 Å³ per formula unit, formation energy -10.17 eV per formula unit

### Sr2CrO4
Space group Pna2_1 (No. 33), 56 atoms in the conventional cell
Cell: a = 14.054 Å, b = 5.763 Å, c = 9.998 Å
Sr ×4 at 0.0490 0.2316 0.7787; neighbours 8 O at 2.45–3.29 Å
Sr ×4 at 0.1204 0.1865 0.4145; neighbours 8 O at 2.49–2.86 Å
Sr ×4 at 0.2946 0.1862 0.1389; neighbours 8 O at 2.46–3.31 Å
Sr ×4 at 0.3696 0.2216 0.5011; neighbours 8 O at 2.46–2.82 Å
Cr ×4 at 0.2263 0.6907 0.2846; neighbours 5 O at 1.76–2.44 Å
Cr ×4 at 0.4749 0.7764 0.6288; neighbours 4 O at 1.74–1.79 Å
O ×4 at 0.4855 0.5571 0.5095; neighbours 1 Cr at 1.74 Å, 4 Sr at 2.53–3.29 Å
O ×4 at 0.5306 0.0268 0.5582; neighbours 1 Cr at 1.79 Å, 4 Sr at 2.53–2.86 Å
O ×4 at 0.2080 0.4434 0.8497; neighbours 1 Cr at 1.84 Å, 4 Sr at 2.46–2.86 Å
O ×4 at 0.0462 0.7773 0.7724; neighbours 1 Cr at 1.78 Å, 5 Sr at 2.59–3.15 Å
O ×4 at 0.1993 0.1401 0.6426; neighbours 1 Cr at 1.79 Å, 5 Sr at 2.55–3.15 Å
O ×4 at 0.3607 0.8708 0.6812; neighbours 2 Cr at 1.77–2.44 Å, 3 Sr at 2.46–2.71 Å
O ×4 at 0.1213 0.8466 0.2496; neighbours 1 Cr at 1.76 Å, 4 Sr at 2.45–3.31 Å
O ×4 at 0.2434 0.4975 0.4204; neighbours 1 Cr at 1.77 Å, 3 Sr at 2.49–2.52 Å
Volume 101.2 Å³ per formula unit, formation energy -19.59 eV per formula unit

### BaP4O11
Space group P-1 (No. 2), 64 atoms in the conventional cell
Cell: a = 10.127 Å, b = 10.134 Å, c = 11.489 Å, α = 69.92 °, β = 67.36 °, γ = 85.96 °
Ba ×2 at 0.7916 0.7402 0.9688; neighbours 6 O at 2.60–2.77 Å
Ba ×2 at 0.7455 0.2723 0.4596; neighbours 7 O at 2.61–3.06 Å
P ×2 at 0.5687 0.9230 0.7622; neighbours 4 O at 1.46–1.62 Å
P ×2 at 0.9080 0.7677 0.4310; neighbours 4 O at 1.45–1.57 Å
P ×2 at 0.2631 0.9302 0.9249; neighbours 4 O at 1.45–1.59 Å
P ×2 at 0.7549 0.3715 0.9057; neighbours 4 O at 1.46–1.58 Å
P ×2 at 0.5962 0.7261 0.6164; neighbours 4 O at 1.46–1.58 Å
P ×2 at 0.9427 0.6375 0.2302; neighbours 4 O at 1.47–1.64 Å
P ×2 at 0.1477 0.9465 0.7215; neighbours 4 O at 1.47–1.61 Å
P ×2 at 0.5731 0.4287 0.7468; neighbours 4 O at 1.47–1.64 Å
O ×2 at 0.7752 0.0148 0.9659; neighbours 1 P at 1.45 Å, 1 Ba at 2.77 Å
O ×2 at 0.0474 0.8231 0.7671; neighbours 1 P at 1.48 Å, 2 Ba at 2.67–3.06 Å
O ×2 at 0.9369 0.9156 0.3203; neighbours 2 P at 1.55–1.61 Å
O ×2 at 0.5898 0.8169 0.8775; neighbours 1 P at 1.47 Å, 1 Ba at 2.60 Å
O ×2 at 0.4136 0.9861 0.8120; neighbours 2 P at 1.56–1.62 Å
O ×2 at 0.7631 0.4966 0.9382; neighbours 1 P at 1.46 Å, 1 Ba at 2.66 Å
O ×2 at 0.7623 0.7704 0.5473; neighbours 2 P at 1.57 Å
O ×2 at 0.8894 0.3532 0.7882; neighbours 2 P at 1.56–1.64 Å
O ×2 at 0.5325 0.8406 0.6779; neighbours 2 P at 1.54–1.62 Å
O ×2 at 0.8724 0.6640 0.3721; neighbours 2 P at 1.56–1.62 Å
O ×2 at 0.1576 0.9662 0.8515; neighbours 2 P at 1.55–1.61 Å
O ×2 at 0.2656 0.7640 0.9667; neighbours 2 P at 1.58 Å
O ×2 at 0.9249 0.7576 0.1218; neighbours 1 P at 1.47 Å, 1 Ba at 2.65 Å
O ×2 at 0.5841 0.5915 0.7402; neighbours 2 P at 1.57–1.64 Å
O ×2 at 0.6274 0.3546 0.8687; neighbours 2 P at 1.54–1.63 Å
O ×2 at 0.9776 0.2686 0.5195; neighbours 1 P at 1.45 Å, 1 Ba at 2.69 Å
O ×2 at 0.5296 0.7084 0.5302; neighbours 1 P at 1.46 Å, 1 Ba at 2.74 Å
O ×2 at 0.2900 0.9553 0.6158; neighbours 1 P at 1.47 Å, 1 Ba at 2.82 Å
O ×2 at 0.6804 0.4171 0.6216; neighbours 1 P at 1.47 Å, 1 Ba at 2.62 Å
O ×2 at 0.8962 0.4931 0.2547; neighbours 1 P at 1.47 Å, 1 Ba at 2.64 Å
O ×2 at 0.3269 0.9576 0.3300; neighbours 1 P at 1.46 Å, 1 Ba at 2.61 Å
O ×2 at 0.5785 0.6202 0.2005; neighbours 1 P at 1.47 Å, 1 Ba at 2.64 Å
Volume 254.9 Å³ per formula unit, formation energy -41.29 eV per formula unit